## Relaxed crystal structure (calculated, from a machine-learned potential, ±0.03 eV per atom)

### KCu2TaSe4
Space group Ama2 (No. 40), 32 atoms in the conventional cell
Cell: a = 7.633 Å, b = 18.854 Å, c = 5.649 Å
K ×4 at 0.2500 0.8177 0.2578
Ta ×4 at 0.7500 0.8897 0.5003
Cu ×4 at 0.7500 0.8918 0.0001
Cu ×4 at 0.0000 0.0000 0.5211
Se ×4 at 0.7500 0.9964 0.2529
Se ×4 at 0.7500 0.7866 0.2531
Se ×8 at 0.5086 0.6094 0.2471
Volume 203.3 Å³ per formula unit, formation energy -6.79 eV per formula unit